## Crystal structures (computed, ±0.05 eV per atom)

Ca3SiBr2
Space group I4/mmm (No. 139), 12 atoms in the conventional cell
Cell: a = 4.273 Å, c = 18.712 Å
Ca ×2 at 0.0000 0.0000 0.0000
Ca ×4 at 0.5000 0.5000 0.1464
Si ×2 at 0.0000 0.0000 0.5000
Br ×4 at 0.5000 0.5000 0.3119
Volume 170.9 Å³ per formula unit, formation energy -7.34 eV per formula unit

---

Ca3SiBr2
Space group P-6m2 (No. 187), 6 atoms in the conventional cell
Cell: a = 3.967 Å, c = 13.283 Å
Ca ×1 at 0.3333 0.6667 0.5000
Ca ×2 at 0.3333 0.6667 0.1460
Si ×1 at 0.0000 0.0000 0.0000
Br ×2 at 0.6667 0.3333 0.2893
Volume 181.0 Å³ per formula unit, formation energy -6.54 eV per formula unit

---

Ca3SiBr2
Space group R-3m (No. 166), 18 atoms in the conventional cell
Cell: a = 4.512 Å, c = 36.306 Å
Ca ×6 at 0.3333 0.6667 0.5344
Ca ×3 at 0.3333 0.6667 0.6667
Si ×3 at 0.0000 0.0000 0.5000
Br ×6 at 0.6667 0.3333 0.6272
Volume 213.4 Å³ per formula unit, formation energy -6.87 eV per formula unit

---

TlCaBr3
Space group Cmcm (No. 63), 20 atoms in the conventional cell
Cell: a = 4.218 Å, b = 13.977 Å, c = 10.748 Å
Ca ×4 at 0.5000 0.5000 0.5000
Tl ×4 at 0.5000 0.2435 0.7500
Br ×8 at 0.0000 0.3638 0.5499
Br ×4 at 0.0000 0.0680 0.7500
Volume 158.4 Å³ per formula unit, formation energy -8.81 eV per formula unit

---

CdBr2
Space group R-3m (No. 166), 18 atoms in the conventional cell
Cell: a = 3.958 Å, c = 37.303 Å
Cd ×3 at 0.3333 0.6667 0.6667
Cd ×3 at 0.0000 0.0000 0.5000
Br ×6 at 0.6667 0.3333 0.5415
Br ×6 at 0.0000 0.0000 0.6251
Volume 84.3 Å³ per formula unit, formation energy -3.16 eV per formula unit

---

Cd3Co2H44N12Br12O4
Space group P-1 (No. 2), 77 atoms in the conventional cell
Cell: a = 8.771 Å, b = 8.786 Å, c = 12.343 Å, α = 89.20 °, β = 69.37 °, γ = 83.08 °
Cd ×2 at 0.3580 0.1199 0.6614
Cd ×1 at 0.5000 0.5000 0.5000
Co ×2 at 0.1782 0.3004 0.2033
H ×2 at 0.0267 0.2014 0.4026
H ×2 at 0.2190 0.1290 0.3609
H ×2 at 0.1632 0.3064 0.4105
H ×2 at 0.9911 0.5044 0.3471
H ×2 at 0.1481 0.5828 0.2612
H ×2 at 0.9998 0.5525 0.2176
H ×2 at 0.3946 0.0679 0.1439
H ×2 at 0.2128 0.0121 0.1886
H ×2 at 0.2881 0.0758 0.0588
H ×2 at 0.9430 0.1405 0.2462
H ×2 at 0.8694 0.3219 0.2588
H ×2 at 0.9543 0.2397 0.1303
H ×2 at 0.4329 0.2992 0.2572
H ×2 at 0.4813 0.3168 0.1169
H ×2 at 0.3975 0.4656 0.2035
H ×2 at 0.2601 0.4851 0.0447
H ×2 at 0.3171 0.3146 0.9850
H ×2 at 0.1247 0.3884 0.0204
H ×2 at 0.7002 0.1613 0.5998
H ×2 at 0.1279 0.7405 0.0460
H ×2 at 0.9454 0.8029 0.0800
H ×2 at 0.6253 0.1671 0.7317
Br ×2 at 0.6674 0.5786 0.2709
Br ×2 at 0.5078 0.1923 0.4327
Br ×2 at 0.0684 0.0986 0.6456
Br ×2 at 0.2941 0.9991 0.8695
Br ×2 at 0.3692 0.7169 0.0959
Br ×2 at 0.2169 0.5760 0.4697
N ×2 at 0.1429 0.2262 0.3597
N ×2 at 0.0696 0.5055 0.2633
N ×2 at 0.2786 0.0947 0.1426
N ×2 at 0.9649 0.2449 0.2101
N ×2 at 0.3938 0.3507 0.1955
N ×2 at 0.2229 0.3789 0.0471
O ×2 at 0.6346 0.1051 0.6642
O ×2 at 0.0261 0.7187 0.0384
Volume 883.3 Å³ per formula unit, formation energy -50.48 eV per formula unit

---

Cs2CdBr4
Space group Pnma (No. 62), 28 atoms in the conventional cell
Cell: a = 10.179 Å, b = 7.765 Å, c = 13.800 Å
Cs ×4 at 0.6189 0.7500 0.4204
Cs ×4 at 0.4788 0.7500 0.8290
Cd ×4 at 0.7217 0.7500 0.0766
Br ×4 at 0.4713 0.7500 0.0937
Br ×4 at 0.8180 0.7500 0.9029
Br ×8 at 0.8294 0.4853 0.1550
Volume 272.7 Å³ per formula unit, formation energy -11.63 eV per formula unit

---

Cs3CdBr5
Space group I4/mcm (No. 140), 36 atoms in the conventional cell
Cell: a = 9.414 Å, c = 15.662 Å
Cs ×8 at 0.6539 0.1539 0.5000
Cs ×4 at 0.0000 0.0000 0.2500
Cd ×4 at 0.0000 0.5000 0.2500
Br ×16 at 0.6538 0.1538 0.1508
Br ×4 at 0.0000 0.0000 0.5000
Volume 347.0 Å³ per formula unit, formation energy -15.84 eV per formula unit